# Relaxed crystal structures (computed, machine-learned potential, ±0.03 eV/atom)

Mo2TeSeS2
Space group P3m1 (No. 156), 12 atoms in the conventional cell
Cell: a = 3.265 Å, c = 33.907 Å
Te ×1 at 0.0000 0.0000 0.7131; neighbours 3 Mo at 2.67 Å, 6 Te at 3.26 Å
Te ×1 at 0.0000 0.0000 0.6011; neighbours 3 Mo at 2.68 Å, 6 Te at 3.26 Å
Mo ×1 at 0.0000 0.0000 0.1001; neighbours 6 Se at 2.52 Å
Mo ×1 at 0.0000 0.0000 0.4618; neighbours 6 S at 2.43 Å
Mo ×1 at 0.3333 0.6667 0.2839; neighbours 6 S at 2.43 Å
Mo ×1 at 0.3333 0.6667 0.6572; neighbours 6 Te at 2.67 Å, 6 Mo at 3.26 Å
Se ×1 at 0.3333 0.6667 0.0509; neighbours 3 Mo at 2.52 Å
Se ×1 at 0.3333 0.6667 0.1493; neighbours 3 Mo at 2.52 Å
S ×1 at 0.0000 0.0000 0.3289; neighbours 3 Mo at 2.43 Å
S ×1 at 0.3333 0.6667 0.4168; neighbours 3 Mo at 2.43 Å
S ×1 at 0.3333 0.6667 0.5069; neighbours 3 Mo at 2.43 Å
S ×1 at 0.0000 0.0000 0.2388; neighbours 3 Mo at 2.43 Å
Volume 156.5 Å³ per formula unit, formation energy -0.679 eV/atom

Mo2Te2SeS
Space group P3m1 (No. 156), 12 atoms in the conventional cell
Cell: a = 3.354 Å, c = 35.988 Å
Te ×1 at 0.6667 0.3333 0.3322; neighbours 3 Mo at 2.69 Å
Te ×1 at 0.6667 0.3333 0.7075; neighbours 3 Mo at 2.69 Å
Te ×1 at 0.6667 0.3333 0.2286; neighbours 3 Mo at 2.69 Å
Te ×1 at 0.6667 0.3333 0.6040; neighbours 3 Mo at 2.69 Å
Mo ×1 at 0.6667 0.3333 0.0988; neighbours 6 S at 2.45 Å
Mo ×1 at 0.6667 0.3333 0.4679; neighbours 6 Se at 2.54 Å
Mo ×1 at 0.0000 0.0000 0.2804; neighbours 6 Te at 2.69 Å, 6 Mo at 3.35 Å
Mo ×1 at 0.0000 0.0000 0.6558; neighbours 6 Te at 2.69 Å, 6 Mo at 3.35 Å
Se ×1 at 0.0000 0.0000 0.4223; neighbours 3 Mo at 2.54 Å
Se ×1 at 0.0000 0.0000 0.5135; neighbours 3 Mo at 2.54 Å
S ×1 at 0.0000 0.0000 0.0571; neighbours 3 Mo at 2.45 Å
S ×1 at 0.0000 0.0000 0.1406; neighbours 3 Mo at 2.45 Å
Volume 175.3 Å³ per formula unit, formation energy -0.520 eV/atom

MoW3Te2Se4S2
Space group P3m1 (No. 156), 12 atoms in the conventional cell
Cell: a = 3.299 Å, c = 34.709 Å
Te ×1 at 0.0000 0.0000 0.7122; neighbours 3 W at 2.68 Å, 6 Te at 3.30 Å
Te ×1 at 0.0000 0.0000 0.6032; neighbours 3 W at 2.69 Å, 6 Te at 3.30 Å
Mo ×1 at 0.0000 0.0000 0.4617; neighbours 6 Se at 2.52 Å
W ×1 at 0.0000 0.0000 0.1015; neighbours 6 Se at 2.53 Å
W ×1 at 0.3333 0.6667 0.2820; neighbours 6 S at 2.44 Å
W ×1 at 0.3333 0.6667 0.6578; neighbours 6 Te at 2.68 Å, 6 W at 3.30 Å
Se ×1 at 0.3333 0.6667 0.0536; neighbours 3 W at 2.53 Å
Se ×1 at 0.3333 0.6667 0.4139; neighbours 3 Mo at 2.52 Å
Se ×1 at 0.3333 0.6667 0.1494; neighbours 3 W at 2.53 Å
Se ×1 at 0.3333 0.6667 0.5095; neighbours 3 Mo at 2.53 Å
S ×1 at 0.0000 0.0000 0.3258; neighbours 3 W at 2.44 Å
S ×1 at 0.0000 0.0000 0.2382; neighbours 3 W at 2.44 Å
Volume 327.1 Å³ per formula unit, formation energy -0.542 eV/atom

MoWTeSeS2
Space group P3m1 (No. 156), 12 atoms in the conventional cell
Cell: a = 3.265 Å, c = 34.441 Å
Te ×1 at 0.0000 0.0000 0.7151; neighbours 3 W at 2.68 Å, 6 Te at 3.27 Å
Te ×1 at 0.0000 0.0000 0.6043; neighbours 3 W at 2.68 Å, 6 Te at 3.27 Å
Mo ×1 at 0.0000 0.0000 0.1031; neighbours 6 S at 2.43 Å
Mo ×1 at 0.0000 0.0000 0.4611; neighbours 6 Se at 2.52 Å
W ×1 at 0.3333 0.6667 0.2790; neighbours 6 S at 2.43 Å
W ×1 at 0.3333 0.6667 0.6598; neighbours 6 Te at 2.68 Å, 6 W at 3.27 Å
Se ×1 at 0.3333 0.6667 0.4126; neighbours 3 Mo at 2.52 Å
Se ×1 at 0.3333 0.6667 0.5096; neighbours 3 Mo at 2.52 Å
S ×1 at 0.0000 0.0000 0.3235; neighbours 3 W at 2.43 Å
S ×1 at 0.3333 0.6667 0.0588; neighbours 3 Mo at 2.43 Å
S ×1 at 0.3333 0.6667 0.1475; neighbours 3 Mo at 2.43 Å
S ×1 at 0.0000 0.0000 0.2345; neighbours 3 W at 2.43 Å
Volume 159.0 Å³ per formula unit, formation energy -0.610 eV/atom

MoWTeSe2S
Space group P3m1 (No. 156), 12 atoms in the conventional cell
Cell: a = 3.296 Å, c = 35.395 Å
Te ×1 at 0.0000 0.0000 0.3394; neighbours 3 Mo at 2.68 Å, 6 Te at 3.30 Å
Te ×1 at 0.0000 0.0000 0.2327; neighbours 3 Mo at 2.68 Å, 6 Te at 3.30 Å
Mo ×1 at 0.0000 0.0000 0.0934; neighbours 6 Se at 2.52 Å
Mo ×1 at 0.3333 0.6667 0.2860; neighbours 6 Te at 2.68 Å, 6 Mo at 3.30 Å
W ×1 at 0.0000 0.0000 0.4733; neighbours 6 S at 2.44 Å
W ×1 at 0.3333 0.6667 0.6502; neighbours 6 Se at 2.53 Å
Se ×1 at 0.0000 0.0000 0.6972; neighbours 3 W at 2.53 Å
Se ×1 at 0.3333 0.6667 0.0466; neighbours 3 Mo at 2.52 Å
Se ×1 at 0.3333 0.6667 0.1403; neighbours 3 Mo at 2.53 Å
Se ×1 at 0.0000 0.0000 0.6031; neighbours 3 W at 2.53 Å
S ×1 at 0.3333 0.6667 0.4303; neighbours 3 W at 2.44 Å
S ×1 at 0.3333 0.6667 0.5163; neighbours 3 W at 2.44 Å
Volume 166.5 Å³ per formula unit, formation energy -0.595 eV/atom

MoWTeSeS2
Space group P3m1 (No. 156), 12 atoms in the conventional cell
Cell: a = 3.262 Å, c = 34.487 Å
Te ×1 at 0.6667 0.3333 0.0367; neighbours 3 Mo at 2.67 Å, 6 Te at 3.26 Å
Te ×1 at 0.6667 0.3333 0.1469; neighbours 3 Mo at 2.68 Å, 6 Te at 3.26 Å
Mo ×1 at 0.3333 0.6667 0.0917; neighbours 6 Te at 2.67 Å, 6 Mo at 3.26 Å
Mo ×1 at 0.6667 0.3333 0.2902; neighbours 6 Se at 2.52 Å
W ×1 at 0.3333 0.6667 0.4722; neighbours 6 S at 2.43 Å
W ×1 at 0.6667 0.3333 0.6488; neighbours 6 S at 2.43 Å
Se ×1 at 0.3333 0.6667 0.3386; neighbours 3 Mo at 2.52 Å
Se ×1 at 0.3333 0.6667 0.2418; neighbours 3 Mo at 2.52 Å
S ×1 at 0.3333 0.6667 0.6933; neighbours 3 W at 2.43 Å
S ×1 at 0.6667 0.3333 0.4277; neighbours 3 W at 2.43 Å
S ×1 at 0.6667 0.3333 0.5166; neighbours 3 W at 2.43 Å
S ×1 at 0.3333 0.6667 0.6044; neighbours 3 W at 2.43 Å
Volume 158.9 Å³ per formula unit, formation energy -0.647 eV/atom

Mo3WTe2Se2S4
Space group P3m1 (No. 156), 12 atoms in the conventional cell
Cell: a = 3.267 Å, c = 35.477 Å
Te ×1 at 0.0000 0.0000 0.4157; neighbours 3 W at 2.68 Å, 6 Te at 3.27 Å
Te ×1 at 0.0000 0.0000 0.5233; neighbours 3 W at 2.68 Å, 6 Te at 3.27 Å
Mo ×1 at 0.6667 0.3333 0.1007; neighbours 6 S at 2.43 Å
Mo ×1 at 0.0000 0.0000 0.2768; neighbours 6 Se at 2.52 Å
Mo ×1 at 0.0000 0.0000 0.6559; neighbours 6 S at 2.43 Å
W ×1 at 0.6667 0.3333 0.4695; neighbours 6 Te at 2.68 Å, 6 W at 3.27 Å
Se ×1 at 0.6667 0.3333 0.3238; neighbours 3 Mo at 2.52 Å
Se ×1 at 0.6667 0.3333 0.2297; neighbours 3 Mo at 2.52 Å
S ×1 at 0.6667 0.3333 0.6989; neighbours 3 Mo at 2.43 Å
S ×1 at 0.0000 0.0000 0.0577; neighbours 3 Mo at 2.43 Å
S ×1 at 0.0000 0.0000 0.1438; neighbours 3 Mo at 2.43 Å
S ×1 at 0.6667 0.3333 0.6129; neighbours 3 Mo at 2.43 Å
Volume 328.0 Å³ per formula unit, formation energy -0.629 eV/atom

MoWTeSeS2
Space group P3m1 (No. 156), 12 atoms in the conventional cell
Cell: a = 3.270 Å, c = 34.341 Å
Te ×1 at 0.0000 0.0000 0.7121; neighbours 3 W at 2.68 Å, 6 Te at 3.27 Å
Te ×1 at 0.0000 0.0000 0.6012; neighbours 3 W at 2.68 Å, 6 Te at 3.27 Å
Mo ×1 at 0.0000 0.0000 0.1000; neighbours 6 S at 2.43 Å
Mo ×1 at 0.0000 0.0000 0.4642; neighbours 6 S at 2.43 Å
W ×1 at 0.3333 0.6667 0.2820; neighbours 6 Se at 2.52 Å
W ×1 at 0.3333 0.6667 0.6567; neighbours 6 Te at 2.68 Å, 6 W at 3.27 Å
Se ×1 at 0.0000 0.0000 0.3308; neighbours 3 W at 2.52 Å
Se ×1 at 0.0000 0.0000 0.2333; neighbours 3 W at 2.52 Å
S ×1 at 0.3333 0.6667 0.0556; neighbours 3 Mo at 2.43 Å
S ×1 at 0.3333 0.6667 0.4198; neighbours 3 Mo at 2.43 Å
S ×1 at 0.3333 0.6667 0.1445; neighbours 3 Mo at 2.43 Å
S ×1 at 0.3333 0.6667 0.5086; neighbours 3 Mo at 2.43 Å
Volume 159.0 Å³ per formula unit, formation energy -0.594 eV/atom